Crystal structure (calculated, machine-learned potential, ±0.03 eV/atom)

Na3NdAs2O8
Space group Pca2_1 (No. 29), 112 atoms in the conventional cell
Cell: a = 14.033 Å, b = 5.512 Å, c = 19.332 Å
Na ×4 at 0.7901 0.0180 0.5063; neighbours 6 O at 2.29–2.86 Å
Na ×4 at 0.0462 0.0272 0.8551; neighbours 6 O at 2.26–2.81 Å
Na ×4 at 0.1421 0.0185 0.6752; neighbours 6 O at 2.25–2.58 Å
Na ×4 at 0.2034 0.5434 0.7649; neighbours 6 O at 2.26–2.99 Å
Na ×4 at 0.0355 0.4545 0.6132; neighbours 6 O at 2.32–2.85 Å
Na ×4 at 0.1081 0.5109 0.9469; neighbours 6 O at 2.28–2.58 Å
Nd ×4 at 0.3931 0.0698 0.6949; neighbours 8 O at 2.35–3.11 Å
Nd ×4 at 0.3564 0.4406 0.9296; neighbours 8 O at 2.34–3.22 Å
As ×4 at 0.5310 0.0355 0.5208; neighbours 4 O at 1.67–1.69 Å
As ×4 at 0.7739 0.0083 0.8461; neighbours 4 O at 1.68 Å
As ×4 at 0.4756 0.5195 0.7769; neighbours 4 O at 1.68 Å
As ×4 at 0.2789 0.5408 0.6024; neighbours 4 O at 1.67–1.69 Å
O ×4 at 0.1920 0.4180 0.6498; neighbours 1 As at 1.67 Å, 3 Na at 2.32–2.36 Å
O ×4 at 0.5383 0.2899 0.7415; neighbours 1 As at 1.69 Å, 4 Na at 2.53–2.85 Å, 1 Nd at 2.54 Å
O ×4 at 0.1347 0.1095 0.5052; neighbours 1 As at 1.69 Å, 1 Na at 2.29 Å, 1 Nd at 2.34 Å
O ×4 at 0.2119 0.2116 0.8870; neighbours 1 As at 1.69 Å, 4 Na at 2.49–2.99 Å, 1 Nd at 2.53 Å
O ×4 at 0.5423 0.3360 0.5048; neighbours 1 As at 1.69 Å, 1 Nd at 2.38 Å, 2 Na at 2.39–2.57 Å
O ×4 at 0.5545 0.0877 0.9718; neighbours 1 As at 1.67 Å, 3 Na at 2.31–2.39 Å
O ×4 at 0.0076 0.2186 0.7389; neighbours 1 As at 1.68 Å, 1 Nd at 2.41 Å, 3 Na at 2.51–2.78 Å
O ×4 at 0.3814 0.3868 0.6143; neighbours 1 As at 1.69 Å, 1 Na at 2.33 Å, 1 Nd at 2.35 Å
O ×4 at 0.3605 0.4544 0.7631; neighbours 1 As at 1.68 Å, 1 Na at 2.26 Å, 2 Nd at 2.54–3.22 Å
O ×4 at 0.3892 0.0629 0.8555; neighbours 1 As at 1.68 Å, 1 Na at 2.26 Å, 2 Nd at 2.57–3.11 Å
O ×4 at 0.7917 0.1621 0.6230; neighbours 1 As at 1.69 Å, 1 Nd at 2.36 Å, 2 Na at 2.39–2.53 Å
O ×4 at 0.7491 0.0199 0.7612; neighbours 1 As at 1.68 Å, 2 Na at 2.25–2.49 Å, 1 Nd at 2.44 Å
O ×4 at 0.9965 0.4558 0.8623; neighbours 1 As at 1.68 Å, 2 Na at 2.28–2.47 Å, 1 Nd at 2.43 Å
O ×4 at 0.0097 0.0108 0.6057; neighbours 1 As at 1.69 Å, 2 Na at 2.29–2.48 Å, 1 Nd at 2.42 Å
O ×4 at 0.2441 0.7226 0.8808; neighbours 1 As at 1.68 Å, 1 Nd at 2.41 Å, 3 Na at 2.51–2.86 Å
O ×4 at 0.2584 0.5359 0.5164; neighbours 1 As at 1.69 Å, 2 Na at 2.31–2.51 Å, 1 Nd at 2.39 Å
Volume 186.9 Å³ per formula unit, formation energy -2.293 eV/atom